Crystal structures (computed, ±0.05 eV per atom)

### MgB6O15
Space group Pbca (No. 61), 176 atoms in the conventional cell
Cell: a = 7.043 Å, b = 14.694 Å, c = 19.622 Å
Mg ×8 at 0.8073 0.9408 0.6411; neighbours 6 O at 1.88–2.55 Å
B ×8 at 0.5298 0.1923 0.8939; neighbours 4 O at 1.41–1.54 Å
B ×8 at 0.7066 0.0628 0.8282; neighbours 4 O at 1.39–1.60 Å
B ×8 at 0.6972 0.0611 0.9585; neighbours 3 O at 1.33–1.41 Å
B ×8 at 0.6796 0.2200 0.7893; neighbours 3 O at 1.34–1.45 Å
B ×8 at 0.9206 0.9660 0.8975; neighbours 3 O at 1.30–1.44 Å
B ×8 at 0.5171 0.1742 0.0138; neighbours 3 O at 1.32–1.44 Å
O ×8 at 0.5938 0.2543 0.8443; neighbours 2 B at 1.34–1.41 Å
O ×8 at 0.3497 0.1480 0.8645; neighbours 1 O at 1.32 Å, 1 B at 1.54 Å
O ×8 at 0.6679 0.1131 0.8993; neighbours 3 B at 1.41–1.60 Å
O ×8 at 0.4906 0.2266 0.9599; neighbours 2 B at 1.32–1.42 Å
O ×8 at 0.7275 0.1331 0.7788; neighbours 2 B at 1.34–1.42 Å
O ×8 at 0.5459 0.0029 0.8155; neighbours 1 B at 1.45 Å, 1 Mg at 2.09 Å
O ×8 at 0.8613 0.0051 0.8364; neighbours 2 B at 1.39 Å
O ×8 at 0.8019 0.9861 0.9556; neighbours 2 B at 1.33–1.44 Å
O ×8 at 0.3030 0.0775 0.9026; neighbours 1 O at 1.32 Å, 1 Mg at 2.18 Å
O ×8 at 0.6078 0.0925 0.0173; neighbours 2 B at 1.36–1.39 Å, 1 Mg at 2.55 Å
O ×8 at 0.7299 0.2775 0.7317; neighbours 1 O at 1.33 Å, 1 B at 1.45 Å
O ×8 at 0.0747 0.9183 0.9023; neighbours 1 B at 1.30 Å, 1 Mg at 1.88 Å
O ×8 at 0.4409 0.2129 0.0753; neighbours 1 O at 1.32 Å, 1 B at 1.44 Å
O ×8 at 0.0148 0.8316 0.6313; neighbours 1 O at 1.32 Å, 1 Mg at 2.18 Å
O ×8 at 0.8141 0.8646 0.7402; neighbours 1 O at 1.33 Å, 1 Mg at 2.24 Å
Volume 253.8 Å³ per formula unit, formation energy -39.62 eV per formula unit

### NaMg2Cd
Space group Fm-3m (No. 225), 16 atoms in the conventional cell
Cell: a = 7.098 Å
Na ×4 at 0.0000 0.5000 0.0000; neighbours 8 Mg at 3.07 Å, 6 Cd at 3.55 Å
Mg ×8 at 0.2500 0.2500 0.7500; neighbours 4 Cd at 3.07 Å, 4 Na at 3.07 Å
Cd ×4 at 0.0000 0.0000 0.0000; neighbours 8 Mg at 3.07 Å, 6 Na at 3.55 Å
Volume 89.4 Å³ per formula unit, formation energy -0.03 eV per formula unit
Same arrangement of atoms: CaPrAg2, Mg2PmLu, YbYZn2, YTmAl2